Bond lengths by coordination number (calculated, from a machine-learned potential)

bond,neighbours,"average length, median (Å)","average length, middle 80% (Å)",crystals,example
Ge–Br,3,2.54,2.48–2.61,10,Rb3Ge2Br7

---

| bond | neighbours | average length, median (Å) | average length, middle 80% (Å) | crystals | example |
| --- | --- | --- | --- | --- | --- |
| In(II)–Br | 6 | 2.91 | 2.67–3.03 | 4 | CsInBr3 |

---

bond      neighbours  average length, median (Å)  average length, middle 80% (Å)  crystals  example
In(II)–I  6           3.13                        3.00–3.15                       5         CsInI3